## Relaxed crystal structures (calculated, ±1.2 kcal/mol per atom)

### Sr2MgN2
Space group I4/mmm (No. 139), 10 atoms in the conventional cell
Cell: a = 3.818 Å, c = 13.671 Å
Sr ×4 at 0.0000 0.0000 0.6654
Mg ×2 at 0.5000 0.5000 0.5000
N ×4 at 0.0000 0.0000 0.8569
Volume 99.6 Å³ per formula unit, formation energy -68 kcal/mol
Same arrangement of atoms: Ca2MgN2, Sr2CdN2, Sr2SnN2, K2HgO2

### Li10Fe4S9
Space group P4_2/nmc (No. 137), 46 atoms in the conventional cell, origin choice 2
Cell: a = 11.740 Å, c = 5.703 Å
Li ×16 at 0.3997 0.0685 0.9686
Li ×4 at 0.2500 0.2500 0.9315
Fe ×8 at 0.7500 0.0919 0.5152
S ×8 at 0.5833 0.0833 0.7500
S ×8 at 0.2500 0.0860 0.6857
S ×2 at 0.7500 0.2500 0.2500
Volume 393.0 Å³ per formula unit, formation energy -606 kcal/mol
Same arrangement of atoms: Li10Cu4S9, Li10Co4O9, Li10Zn4O9

### Ca2Cu2EuO6
Space group Cc (No. 9), 44 atoms in the conventional cell
Cell: a = 15.079 Å, b = 6.063 Å, c = 6.094 Å, β = 107.62 °
Ca ×4 at 0.5046 0.5366 0.7426
Ca ×4 at 0.6999 0.3129 0.7239
Eu ×4 at 0.7978 0.1958 0.2757
Cu ×4 at 0.5826 0.0850 0.9963
Cu ×4 at 0.9154 0.4025 0.9979
O ×4 at 0.6973 0.9878 0.9829
O ×4 at 0.7992 0.5199 0.0283
O ×4 at 0.5419 0.8028 0.0239
O ×4 at 0.9639 0.6925 0.9575
O ×4 at 0.6266 0.3674 0.0422
O ×4 at 0.8708 0.1025 0.9787
Volume 132.8 Å³ per formula unit, formation energy -580 kcal/mol

## Relaxed crystal structures (±1.5 kcal/mol per atom)

### Pb2CBr2O3
Space group P4/mbm (No. 127), 32 atoms in the conventional cell
Cell: a = 8.264 Å, c = 9.011 Å
Pb ×8 at 0.6620 0.1620 0.2519; neighbours 4 O at 2.34–2.72 Å, 5 Br at 3.10–3.42 Å
C ×4 at 0.8239 0.3239 0.0000; neighbours 3 O at 1.28–1.31 Å
Br ×4 at 0.5000 0.5000 0.2323; neighbours 4 Pb at 3.10 Å
Br ×4 at 0.8497 0.3497 0.5000; neighbours 6 Pb at 3.13–3.42 Å
O ×4 at 0.7121 0.2121 0.0000; neighbours 1 C at 1.31 Å, 2 Pb at 2.34 Å
O ×8 at 0.8735 0.3735 0.1262; neighbours 1 C at 1.28 Å, 3 Pb at 2.66–2.72 Å
Volume 153.8 Å³ per formula unit, formation energy -236 kcal/mol

---

### Dy5Ni2Sb
Space group I4/mcm (No. 140), 32 atoms in the conventional cell
Cell: a = 7.628 Å, c = 13.014 Å
Dy ×16 at 0.3426 0.1574 0.3623; neighbours 3 Ni at 2.84–2.91 Å, 2 Sb at 3.23 Å, 11 Dy at 3.39–4.07 Å
Dy ×4 at 0.0000 0.0000 0.0000; neighbours 4 Ni at 2.99 Å, 2 Sb at 3.25 Å, 8 Dy at 3.39 Å
Ni ×8 at 0.3696 0.8696 0.5000; neighbours 1 Ni at 2.81 Å, 8 Dy at 2.84–2.99 Å
Sb ×4 at 0.5000 0.5000 0.2500; neighbours 10 Dy at 3.23–3.25 Å
Volume 189.3 Å³ per formula unit, formation energy -111 kcal/mol

---

### CeFeSi2
Space group Cmcm (No. 63), 16 atoms in the conventional cell
Cell: a = 4.088 Å, b = 16.620 Å, c = 4.021 Å
Ce ×4 at 0.5000 0.3919 0.2500; neighbours 4 Fe at 3.10–3.12 Å, 11 Si at 3.10–3.43 Å, 6 Ce at 4.02–4.12 Å
Fe ×4 at 0.0000 0.2500 0.2500; neighbours 4 Si at 2.28–2.31 Å, 4 Fe at 2.87 Å, 4 Ce at 3.10–3.12 Å
Si ×4 at 0.5000 0.0370 0.2500; neighbours 3 Si at 2.36–2.47 Å, 6 Ce at 3.10–3.16 Å
Si ×4 at 0.5000 0.1857 0.2500; neighbours 4 Fe at 2.28–2.31 Å, 1 Si at 2.47 Å, 5 Ce at 3.14–3.43 Å
Volume 68.3 Å³ per formula unit, formation energy -65 kcal/mol

---

### NdY3Co16B4
Space group P6/mmm (No. 191), 24 atoms in the conventional cell
Cell: a = 5.031 Å, c = 13.657 Å
Nd ×1 at 0.0000 0.0000 0.0000; neighbours 18 Co at 2.90–3.20 Å, 2 Y at 3.42 Å
Y ×1 at 0.0000 0.0000 0.5000; neighbours 18 Co at 2.90–3.19 Å, 2 Y at 3.40 Å
Y ×2 at 0.0000 0.0000 0.7493; neighbours 12 Co at 2.90 Å, 6 B at 2.90 Å, 1 Y at 3.40 Å, 1 Nd at 3.42 Å
Co ×6 at 0.5000 0.0000 0.8548; neighbours 2 B at 2.05 Å, 7 Co at 2.46–2.89 Å, 2 Y at 2.90 Å, 2 Nd at 3.20 Å
Co ×6 at 0.5000 0.0000 0.3566; neighbours 2 B at 2.05 Å, 7 Co at 2.44–2.89 Å, 4 Y at 2.90–3.19 Å
Co ×2 at 0.3333 0.6667 0.0000; neighbours 9 Co at 2.46–2.90 Å, 3 Nd at 2.90 Å
Co ×2 at 0.3333 0.6667 0.5000; neighbours 9 Co at 2.44–2.90 Å, 3 Y at 2.90 Å
B ×4 at 0.3333 0.6667 0.7494; neighbours 6 Co at 2.05 Å, 3 Y at 2.90 Å
Volume 299.4 Å³ per formula unit, formation energy -147 kcal/mol

---

### Li2MnSi2O6
Space group Pmn2_1 (No. 31), 66 atoms in the conventional cell
Cell: a = 10.167 Å, b = 7.080 Å, c = 9.773 Å
Li ×2 at 0.0000 0.3135 0.2434; neighbours 4 O at 1.85–2.13 Å
Li ×2 at 0.0000 0.2257 0.7302; neighbours 4 O at 2.07–2.12 Å
Li ×4 at 0.2282 0.7887 0.4621; neighbours 5 O at 2.05–2.41 Å
Li ×4 at 0.2367 0.7023 0.0345; neighbours 4 O at 2.01–2.22 Å
Mn ×2 at 0.0000 0.7499 0.2440; neighbours 6 O at 2.07–2.34 Å
Mn ×2 at 0.0000 0.4813 0.0071; neighbours 6 O at 2.14–2.30 Å
Mn ×2 at 0.0000 0.0254 0.4689; neighbours 6 O at 2.11–2.30 Å
Si ×2 at 0.0000 0.4903 0.5389; neighbours 4 O at 1.59–1.66 Å
Si ×2 at 0.0000 0.0199 0.9645; neighbours 4 O at 1.59–1.66 Å
Si ×4 at 0.2280 0.5301 0.7554; neighbours 4 O at 1.60–1.65 Å
Si ×4 at 0.2255 0.9817 0.7426; neighbours 4 O at 1.60–1.65 Å
O ×2 at 0.0000 0.8063 0.0193; neighbours 1 Si at 1.60 Å, 2 Mn at 2.23–2.30 Å
O ×2 at 0.0000 0.1920 0.0696; neighbours 1 Si at 1.59 Å, 1 Li at 1.90 Å, 1 Mn at 2.14 Å
O ×2 at 0.0000 0.7007 0.4813; neighbours 1 Si at 1.59 Å, 2 Mn at 2.30–2.34 Å, 2 Li at 2.41 Å
O ×2 at 0.0000 0.3187 0.4329; neighbours 1 Si at 1.60 Å, 1 Li at 1.85 Å, 1 Mn at 2.11 Å
O ×4 at 0.1331 0.5343 0.1933; neighbours 1 Si at 1.60 Å, 2 Mn at 2.10–2.30 Å, 2 Li at 2.13–2.22 Å
O ×4 at 0.1206 0.0660 0.8557; neighbours 2 Si at 1.65 Å, 2 Li at 2.07–2.12 Å
O ×4 at 0.1212 0.4406 0.6467; neighbours 2 Si at 1.65 Å, 2 Li at 2.08–2.12 Å
O ×4 at 0.1387 0.9458 0.3056; neighbours 1 Si at 1.60 Å, 2 Mn at 2.07–2.20 Å, 1 Li at 2.10 Å
O ×4 at 0.1912 0.4660 0.9081; neighbours 1 Si at 1.60 Å, 2 Li at 2.05–2.13 Å, 1 Mn at 2.17 Å
O ×4 at 0.1817 0.0522 0.5934; neighbours 1 Si at 1.60 Å, 2 Li at 2.01–2.31 Å, 1 Mn at 2.22 Å
O ×4 at 0.2849 0.2444 0.2457; neighbours 2 Si at 1.60 Å
Volume 117.2 Å³ per formula unit, formation energy -701 kcal/mol

---

### CePuFe4
Space group F-43m (No. 216), 24 atoms in the conventional cell
Cell: a = 7.281 Å
Ce ×4 at 0.2500 0.2500 0.2500; neighbours 12 Fe at 3.02 Å, 4 Pu at 3.15 Å
Pu ×4 at 0.5000 0.5000 0.5000; neighbours 12 Fe at 3.02 Å, 4 Ce at 3.15 Å
Fe ×16 at 0.8745 0.3745 0.3745; neighbours 6 Fe at 2.56–2.58 Å, 3 Pu at 3.02 Å, 3 Ce at 3.02 Å
Volume 96.5 Å³ per formula unit, formation energy 0 kcal/mol